Polymorphs of NiN (calculated, ±0.3 kcal/mol)

1) P6_3mc, 20.1 Å³ per formula unit, relative energy 0.9 kcal/mol; a = 2.991 Å, c = 5.195 Å
   Ni (0.333, 0.667, 0.371): 4 N at 1.86–1.90 Å
   N (0.333, 0.667, 0.004): 4 Ni at 1.86–1.90 Å

2) F-43m, 20.1 Å³ per formula unit, relative energy 0.0 kcal/mol; a = 4.314 Å
   Ni (0.500, 0.500, 0.000): 4 N at 1.87 Å
   N (0.250, 0.250, 0.250): 4 Ni at 1.87 Å

3) P1, 22.7 Å³ per formula unit, relative energy 1.5 kcal/mol; a = 3.649 Å, b = 3.661 Å, c = 3.688 Å, α = 67.4 °, β = 85.6 °, γ = 89.4 °
   Ni (0.250, 0.199, 0.243): 4 N at 1.88–2.11 Å
   Ni (0.738, 0.457, 0.612): 4 N at 1.87–1.90 Å
   N (0.758, 0.337, 0.158): 1 N at 1.34 Å, 4 Ni at 1.88–1.90 Å
   N (0.755, 0.008, 0.487): 1 N at 1.34 Å, 4 Ni at 1.87–2.11 Å

4) Fm-3m, 16.5 Å³ per formula unit, relative energy 0.3 kcal/mol; a = 4.038 Å
   Ni (0.500, 0.500, 0.000): 6 N at 2.02 Å
   N (0.500, 0.500, 0.500): 6 Ni at 2.02 Å

* * *

Polymorphs of NiN6O4 (±7 kJ/mol)

A) P-1, 168.7 Å³ per formula unit, energy above the lowest 1.0 kJ/mol
   Ni: 2 O at 1.86 Å, 2 N at 1.90 Å
   N: 2 O at 1.20–1.30 Å, 1 Ni at 1.90 Å
   N: 1 N at 1.09 Å
   N: 1 N at 1.09 Å
   O: 1 N at 1.20 Å
   O: 1 N at 1.30 Å, 1 Ni at 1.86 Å
B) P-1, 163.4 Å³ per formula unit, energy above the lowest 0.0 kJ/mol
   Ni: 2 O at 1.85 Å, 2 N at 1.91 Å
   N: 2 O at 1.20–1.29 Å, 1 Ni at 1.91 Å
   N: 1 N at 1.10 Å
   N: 1 N at 1.10 Å
   O: 1 N at 1.20 Å
   O: 1 N at 1.29 Å, 1 Ni at 1.85 Å

* * *

Polymorphs of NiP4N2O19 (±4 kcal/mol)

1) P1, 345.2 Å³ per formula unit, energy above the lowest 0.0 kcal/mol
   Ni: 6 O at 2.01–2.13 Å
   P: 4 O at 1.46–1.63 Å
   N: 1 O at 1.07–1.11 Å
   O: 0 to 2 P at 1.46–1.63 Å, 0 to 1 Ni at 2.01–2.13 Å, 0 to 1 N at 1.07–1.11 Å, 0 to 2 O at 1.21–1.29 Å

2) P1, 390.5 Å³ per formula unit, energy above the lowest 62.3 kcal/mol
   Ni: 5 to 6 O at 1.83–2.09 Å
   P: 4 O at 1.44–1.67 Å
   N: 1 O at 1.07–1.09 Å
   O: 0 to 2 P at 1.44–1.67 Å, 0 to 1 Ni at 1.83–2.09 Å, 0 to 1 N at 1.07–1.09 Å, 0 to 2 O at 1.25–1.28 Å